Crystal structure (computed, from a machine-learned potential, ±0.03 eV/atom)

Rb4RhSbCl12
Space group P4/mmm (No. 123), 18 atoms in the conventional cell
Cell: a = 6.947 Å, c = 10.002 Å
Rb ×4 at 0.0000 0.5000 0.7813; neighbours 12 Cl at 3.29–3.74 Å
Sb ×1 at 0.0000 0.0000 0.5000; neighbours 6 Cl at 2.37 Å
Rh ×1 at 0.5000 0.5000 0.0000; neighbours 6 Cl at 2.34 Å
Cl ×2 at 0.5000 0.5000 0.7650; neighbours 1 Rh at 2.35 Å, 4 Rb at 3.48 Å
Cl ×2 at 0.0000 0.0000 0.2631; neighbours 1 Sb at 2.37 Å, 4 Rb at 3.50 Å
Cl ×4 at 0.2407 0.2407 0.5000; neighbours 1 Sb at 2.37 Å, 4 Rb at 3.74 Å
Cl ×4 at 0.7387 0.7387 0.0000; neighbours 1 Rh at 2.34 Å, 4 Rb at 3.29 Å
Volume 482.7 Å³ per formula unit, formation energy -1.548 eV/atom